## Relaxed crystal structure (computed, ±0.03 eV/atom)

### LiErSe2
Space group I4_1/amd (No. 141), 16 atoms in the conventional cell, origin choice 2
Cell: a = 5.598 Å, c = 11.473 Å
Li ×4 at 0.0000 0.2500 0.8750; neighbours 6 Se at 2.80–2.92 Å
Er ×4 at 0.5000 0.2500 0.1250; neighbours 6 Se at 2.80 Å
Se ×8 at 0.5000 0.7500 0.1201; neighbours 3 Er at 2.80 Å, 3 Li at 2.80–2.92 Å
Volume 89.9 Å³ per formula unit, formation energy -1.948 eV/atom